Crystal structure (calculated, from a machine-learned potential, ±0.03 eV/atom)

V3SbP4O16
Space group P1 (No. 1), 24 atoms in the conventional cell
Cell: a = 4.854 Å, b = 5.745 Å, c = 10.281 Å, α = 89.99 °, β = 85.82 °, γ = 89.93 °
V ×1 at 0.5495 0.7517 0.2202; neighbours 6 O at 1.92–2.09 Å
V ×1 at 0.4391 0.2493 0.7923; neighbours 6 O at 1.93–2.13 Å
V ×1 at 0.0384 0.2508 0.2610; neighbours 6 O at 1.92–2.10 Å
Sb ×1 at 0.9571 0.7488 0.7210; neighbours 4 O at 2.08–2.19 Å
P ×1 at 0.8827 0.2494 0.5964; neighbours 4 O at 1.50–1.59 Å
P ×1 at 0.6276 0.2509 0.0870; neighbours 4 O at 1.51–1.58 Å
P ×1 at 0.4036 0.7495 0.9272; neighbours 4 O at 1.50–1.55 Å
P ×1 at 0.0881 0.7500 0.3833; neighbours 4 O at 1.49–1.57 Å
O ×1 at 0.8786 0.2491 0.4504; neighbours 1 P at 1.50 Å, 1 V at 2.04 Å
O ×1 at 0.7055 0.0444 0.6646; neighbours 1 P at 1.59 Å, 1 V at 2.13 Å, 1 Sb at 2.19 Å
O ×1 at 0.7043 0.4545 0.6641; neighbours 1 P at 1.59 Å, 1 V at 2.13 Å, 1 Sb at 2.19 Å
O ×1 at 0.7819 0.7488 0.3644; neighbours 1 P at 1.51 Å, 1 V at 1.93 Å
O ×1 at 0.7135 0.7499 0.8960; neighbours 1 P at 1.52 Å, 1 Sb at 2.08 Å
O ×1 at 0.7694 0.0457 0.1592; neighbours 1 P at 1.58 Å, 2 V at 2.07–2.10 Å
O ×1 at 0.7688 0.4570 0.1583; neighbours 1 P at 1.58 Å, 2 V at 2.07–2.10 Å
O ×1 at 0.6938 0.2498 0.9417; neighbours 1 P at 1.51 Å, 1 V at 2.04 Å
O ×1 at 0.3315 0.7481 0.0720; neighbours 1 P at 1.50 Å, 1 V at 1.92 Å
O ×1 at 0.2767 0.5344 0.8621; neighbours 1 P at 1.55 Å, 1 V at 1.93 Å
O ×1 at 0.2756 0.9647 0.8623; neighbours 1 P at 1.55 Å, 1 V at 1.93 Å
O ×1 at 0.3185 0.2504 0.1187; neighbours 1 P at 1.51 Å, 1 V at 1.92 Å
O ×1 at 0.1652 0.2503 0.6480; neighbours 1 P at 1.51 Å, 1 V at 2.06 Å
O ×1 at 0.2447 0.5421 0.3134; neighbours 1 P at 1.56 Å, 2 V at 2.04–2.09 Å
O ×1 at 0.2446 0.9571 0.3118; neighbours 1 P at 1.57 Å, 2 V at 2.05–2.06 Å
O ×1 at 0.1414 0.7530 0.5245; neighbours 1 P at 1.49 Å, 1 Sb at 2.15 Å
Volume 286.0 Å³ per formula unit, formation energy -2.392 eV/atom

* * *

Crystal structures (±3 kJ/mol per atom)

### ZnSb2P2O9
Space group P2_12_12_1 (No. 19), 56 atoms in the conventional cell
Cell: a = 6.478 Å, b = 6.750 Å, c = 18.341 Å
Zn ×4 at 0.9118 0.0348 0.0241; neighbours 4 O at 1.99–2.13 Å
Sb ×4 at 0.5812 0.0444 0.1687; neighbours 4 O at 1.96–2.20 Å
Sb ×4 at 0.9711 0.6786 0.1495; neighbours 3 O at 1.94–1.99 Å
P ×4 at 0.4772 0.5653 0.1581; neighbours 4 O at 1.50–1.56 Å
P ×4 at 0.3922 0.0084 0.0035; neighbours 4 O at 1.51–1.59 Å
O ×4 at 0.6009 0.3122 0.5443; neighbours 1 P at 1.59 Å, 1 Sb at 1.99 Å
O ×4 at 0.3958 0.1794 0.9505; neighbours 1 P at 1.51 Å, 1 Zn at 1.99 Å
O ×4 at 0.7890 0.4614 0.6761; neighbours 1 P at 1.56 Å, 1 Sb at 1.99 Å
O ×4 at 0.8624 0.9465 0.1538; neighbours 2 Sb at 1.94 Å
O ×4 at 0.5928 0.0038 0.0498; neighbours 1 P at 1.55 Å, 1 Zn at 2.13 Å, 1 Sb at 2.20 Å
O ×4 at 0.0834 0.5081 0.5842; neighbours 1 P at 1.50 Å, 1 Zn at 2.00 Å
O ×4 at 0.9274 0.7107 0.8332; neighbours 1 P at 1.55 Å, 1 Sb at 1.99 Å
O ×4 at 0.6395 0.9577 0.2811; neighbours 1 P at 1.53 Å, 1 Sb at 2.18 Å
O ×4 at 0.7067 0.5039 0.9470; neighbours 1 P at 1.51 Å, 1 Zn at 2.00 Å
Volume 200.5 Å³ per formula unit, formation energy -2787 kJ/mol

### Sc2P3O12
Space group P2_1/c (No. 14), 68 atoms in the conventional cell
Cell: a = 9.028 Å, b = 8.772 Å, c = 15.459 Å, β = 125.47 °
Sc ×4 at 0.6264 0.4642 0.8823; neighbours 6 O at 2.01–2.19 Å
Sc ×4 at 0.8609 0.0319 0.1138; neighbours 6 O at 2.01–2.20 Å
P ×4 at 0.4811 0.2525 0.5087; neighbours 4 O at 1.49–1.56 Å
P ×4 at 0.0546 0.4105 0.1532; neighbours 4 O at 1.50–1.56 Å
P ×4 at 0.7487 0.0864 0.8507; neighbours 4 O at 1.50–1.56 Å
O ×4 at 0.4696 0.8603 0.5432; neighbours 1 P at 1.49 Å, 1 Sc at 2.02 Å
O ×4 at 0.3713 0.6338 0.4238; neighbours 1 P at 1.50 Å, 1 Sc at 2.03 Å
O ×4 at 0.0585 0.9173 0.1150; neighbours 1 P at 1.50 Å, 1 Sc at 2.04 Å
O ×4 at 0.7676 0.5648 0.8316; neighbours 1 P at 1.50 Å, 1 Sc at 2.04 Å
O ×4 at 0.2898 0.3217 0.4256; neighbours 1 P at 1.56 Å, 1 Sc at 2.16 Å
O ×4 at 0.9957 0.2421 0.1376; neighbours 1 P at 1.54 Å, 1 Sc at 2.12 Å
O ×4 at 0.4131 0.1816 0.5715; neighbours 1 P at 1.55 Å, 1 Sc at 2.14 Å
O ×4 at 0.8904 0.4498 0.0373; neighbours 1 P at 1.56 Å, 1 Sc at 2.19 Å
O ×4 at 0.7288 0.0424 0.9413; neighbours 1 P at 1.56 Å, 1 Sc at 2.20 Å
O ×4 at 0.6798 0.2492 0.8452; neighbours 1 P at 1.54 Å, 1 Sc at 2.11 Å
O ×4 at 0.6225 0.9945 0.7523; neighbours 1 P at 1.50 Å, 1 Sc at 2.01 Å
O ×4 at 0.0416 0.4914 0.2342; neighbours 1 P at 1.50 Å, 1 Sc at 2.01 Å
Volume 249.3 Å³ per formula unit, formation energy -4126 kJ/mol

### ScP3O9
Space group I-43d (No. 220), 208 atoms in the conventional cell
Cell: a = 14.311 Å
Sc ×16 at 0.8962 0.1038 0.6038; neighbours 6 O at 2.07 Å
P ×48 at 0.9585 0.1243 0.8322; neighbours 4 O at 1.48–1.59 Å
O ×48 at 0.4500 0.5256 0.3607; neighbours 1 P at 1.48 Å, 1 Sc at 2.07 Å
O ×48 at 0.9286 0.1515 0.7369; neighbours 1 P at 1.48 Å, 1 Sc at 2.08 Å
O ×48 at 0.8148 0.4083 0.5940; neighbours 2 P at 1.58 Å
Volume 183.2 Å³ per formula unit, formation energy -3542 kJ/mol
Same arrangement of atoms: LuP3O9, AlP3O9

### ScP2O7
Space group P2_1 (No. 4), 20 atoms in the conventional cell
Cell: a = 4.988 Å, b = 8.793 Å, c = 7.018 Å, β = 104.30 °
Sc ×2 at 0.1987 0.0160 0.7051; neighbours 6 O at 1.98–2.37 Å
P ×2 at 0.7498 0.7535 0.8906; neighbours 4 O at 1.48–1.57 Å
P ×2 at 0.3766 0.6963 0.5089; neighbours 4 O at 1.50–1.63 Å
O ×2 at 0.9658 0.8446 0.8225; neighbours 1 P at 1.51 Å, 1 Sc at 2.18 Å
O ×2 at 0.1538 0.1550 0.9356; neighbours 1 P at 1.48 Å, 1 Sc at 2.08 Å
O ×2 at 0.5747 0.8946 0.9243; neighbours 1 P at 1.57 Å, 1 Sc at 2.37 Å
O ×2 at 0.5749 0.6520 0.7231; neighbours 2 P at 1.56–1.63 Å
O ×2 at 0.4561 0.1712 0.6393; neighbours 1 P at 1.50 Å, 1 Sc at 2.00 Å
O ×2 at 0.1394 0.5868 0.4868; neighbours 1 P at 1.50 Å, 1 Sc at 1.98 Å
O ×2 at 0.2968 0.8596 0.5242; neighbours 1 P at 1.50 Å, 1 Sc at 2.01 Å
Volume 149.1 Å³ per formula unit, formation energy -2547 kJ/mol